Crystal structures (calculated, ±0.05 eV/atom)

### Mo2Co21B6
Space group Fm-3m (No. 225), 116 atoms in the conventional cell
Cell: a = 10.427 Å
Co ×4 at 0.0000 0.5000 0.5000; neighbours 12 Co at 2.50 Å
Co ×32 at 0.3818 0.8818 0.1182; neighbours 3 B at 2.07 Å, 1 Mo at 2.38 Å, 9 Co at 2.46–2.59 Å
Co ×48 at 0.1698 0.6698 0.5000; neighbours 2 B at 2.08 Å, 10 Co at 2.36–2.59 Å, 2 Mo at 2.86 Å
B ×24 at 0.5000 0.0000 0.2252; neighbours 8 Co at 2.07 Å
Mo ×8 at 0.2500 0.7500 0.2500; neighbours 16 Co at 2.38–2.86 Å
Volume 283.4 Å³ per formula unit, formation energy -0.182 eV/atom
Same arrangement of atoms: Re2Co21B6, W2Co21B6, Mn2Co21B6, Nb2Co21B6

---

### Li4V3P8O29
Space group P1 (No. 1), 88 atoms in the conventional cell
Cell: a = 9.538 Å, b = 9.538 Å, c = 14.154 Å, α = 89.41 °, β = 87.92 °, γ = 60.08 °
Li: neighbours 3 to 5 O at 1.83–2.42 Å
V: neighbours 6 O at 1.74–2.02 Å
P: neighbours 4 O at 1.45–1.62 Å
O: neighbours 1 to 2 P at 1.45–1.62 Å, 0 to 2 Li at 1.83–2.42 Å, 0 to 1 V at 1.74–2.02 Å
Volume 557.6 Å³ per formula unit, formation energy -2.413 eV/atom

---

### Cd2TeSe
Space group P-4m2 (No. 115), 4 atoms in the conventional cell
Cell: a = 4.439 Å, c = 6.246 Å
Cd ×2 at 0.5000 0.0000 0.7676; neighbours 2 Se at 2.65 Å, 2 Te at 2.78 Å
Te ×1 at 0.0000 0.0000 0.5000; neighbours 4 Cd at 2.78 Å
Se ×1 at 0.5000 0.5000 0.0000; neighbours 4 Cd at 2.65 Å
Volume 123.1 Å³ per formula unit, formation energy -0.628 eV/atom
Same arrangement of atoms: ZnSnSb2, AlInSb2, ZnSnAs2, AlGaP2

---

Crystal structures (±1.2 kcal/mol per atom)

Mg6MnCd
Space group Amm2 (No. 38), 16 atoms in the conventional cell
Cell: a = 4.975 Å, b = 6.249 Å, c = 10.814 Å
Mg ×4 at 0.5000 0.7484 0.9166; neighbours 8 Mg at 3.08–3.14 Å, 2 Mn at 3.10–3.14 Å, 2 Cd at 3.11–3.13 Å
Mg ×4 at 0.0000 0.7543 0.0853; neighbours 8 Mg at 3.06–3.19 Å, 2 Mn at 3.06 Å, 2 Cd at 3.08 Å
Mg ×2 at 0.0000 0.5000 0.8297; neighbours 2 Mn at 3.04 Å, 10 Mg at 3.06–3.19 Å
Mg ×2 at 0.0000 0.5000 0.3321; neighbours 2 Cd at 3.07 Å, 10 Mg at 3.08–3.14 Å
Mn ×2 at 0.5000 0.5000 0.6679; neighbours 10 Mg at 3.04–3.14 Å, 2 Cd at 3.12 Å
Cd ×2 at 0.5000 0.5000 0.1662; neighbours 10 Mg at 3.07–3.13 Å, 2 Mn at 3.12 Å
Volume 168.1 Å³ per formula unit, formation energy 5 kcal/mol

---

Tl2Sr8Ca3Cu8Pb2NdO28
Space group Cm (No. 8), 104 atoms in the conventional cell
Cell: a = 10.746 Å, b = 24.018 Å, c = 7.601 Å, β = 134.92 °
Sr ×4 at 0.0026 0.8597 0.0049; neighbours 9 O at 2.61–2.94 Å
Sr ×4 at 0.5003 0.8592 0.4969; neighbours 9 O at 2.62–2.87 Å
Sr ×4 at 0.0004 0.8593 0.4970; neighbours 9 O at 2.61–2.88 Å
Sr ×4 at 0.5018 0.8570 0.0037; neighbours 9 O at 2.60–2.88 Å
Ca ×2 at 0.0010 0.5000 0.5002; neighbours 8 O at 2.45–2.47 Å
Ca ×2 at 0.5009 0.5000 0.5001; neighbours 8 O at 2.45–2.47 Å
Ca ×2 at 0.0010 0.0000 0.0003; neighbours 8 O at 2.46–2.48 Å
Nd ×2 at 0.0010 0.5000 0.0001; neighbours 8 O at 2.43 Å
Tl ×4 at 0.2571 0.7499 0.9869; neighbours 6 O at 2.02–3.01 Å
Cu ×4 at 0.2496 0.9330 0.4975; neighbours 5 O at 1.89–2.44 Å
Cu ×4 at 0.7522 0.9323 0.0001; neighbours 5 O at 1.89–2.37 Å
Cu ×4 at 0.2494 0.9323 0.0000; neighbours 5 O at 1.89–2.37 Å
Cu ×4 at 0.7524 0.9329 0.5031; neighbours 5 O at 1.89–2.44 Å
Pb ×4 at 0.8009 0.7502 0.5508; neighbours 4 O at 2.03–2.12 Å
O ×4 at 0.2327 0.8316 0.4816; neighbours 1 Pb at 2.03 Å, 1 Cu at 2.44 Å, 4 Sr at 2.65–2.88 Å
O ×4 at 0.7528 0.8336 0.0110; neighbours 1 Tl at 2.02 Å, 1 Cu at 2.37 Å, 4 Sr at 2.69–2.84 Å
O ×4 at 0.2576 0.8336 0.0109; neighbours 1 Tl at 2.02 Å, 1 Cu at 2.37 Å, 4 Sr at 2.69–2.83 Å
O ×4 at 0.7287 0.8315 0.4739; neighbours 1 Pb at 2.03 Å, 1 Cu at 2.44 Å, 4 Sr at 2.60–2.94 Å
O ×4 at 0.9579 0.7509 0.9385; neighbours 1 Pb at 2.12 Å, 2 Tl at 2.43–2.97 Å, 2 Sr at 2.62–2.64 Å
O ×4 at 0.4933 0.7499 0.5406; neighbours 1 Pb at 2.12 Å, 2 Tl at 2.44–3.01 Å, 2 Sr at 2.65 Å
O ×4 at 0.0013 0.9351 0.2513; neighbours 2 Cu at 1.89 Å, 2 Ca at 2.45 Å, 2 Sr at 2.61 Å
O ×4 at 0.5006 0.9353 0.7521; neighbours 2 Cu at 1.91 Å, 1 Nd at 2.44 Å, 1 Ca at 2.47 Å, 2 Sr at 2.66 Å
O ×4 at 0.0006 0.9338 0.7490; neighbours 2 Cu at 1.89 Å, 2 Ca at 2.47 Å, 2 Sr at 2.62 Å
O ×4 at 0.5012 0.9363 0.2482; neighbours 2 Cu at 1.91 Å, 1 Nd at 2.43 Å, 1 Ca at 2.45 Å, 2 Sr at 2.65 Å
O ×4 at 0.2522 0.9347 0.2518; neighbours 2 Cu at 1.89 Å, 2 Ca at 2.46 Å, 2 Sr at 2.62 Å
O ×4 at 0.7501 0.9343 0.7490; neighbours 2 Cu at 1.89 Å, 2 Ca at 2.47 Å, 2 Sr at 2.62 Å
O ×4 at 0.2532 0.9357 0.7521; neighbours 2 Cu at 1.91 Å, 1 Nd at 2.44 Å, 1 Ca at 2.46 Å, 2 Sr at 2.66–2.67 Å
O ×4 at 0.7490 0.9360 0.2486; neighbours 2 Cu at 1.91 Å, 1 Nd at 2.43 Å, 1 Ca at 2.46 Å, 2 Sr at 2.66–2.67 Å
Volume 694.6 Å³ per formula unit, formation energy -2432 kcal/mol

---

ZrMo4Al
Space group P-3m1 (No. 164), 12 atoms in the conventional cell
Cell: a = 5.328 Å, c = 8.406 Å
Zr ×2 at 0.6667 0.3333 0.4374; neighbours 12 Mo at 3.09–3.13 Å, 1 Al at 3.09 Å, 3 Zr at 3.25 Å
Al ×2 at 0.3333 0.6667 0.9299; neighbours 12 Mo at 3.01–3.13 Å, 1 Zr at 3.09 Å
Mo ×1 at 0.0000 0.0000 0.0000; neighbours 6 Mo at 2.57 Å, 6 Al at 3.13 Å
Mo ×1 at 0.0000 0.0000 0.5000; neighbours 6 Mo at 2.69 Å, 6 Zr at 3.12 Å
Mo ×6 at 0.8283 0.1717 0.7590; neighbours 6 Mo at 2.57–2.75 Å, 3 Al at 3.01–3.03 Å, 3 Zr at 3.09–3.13 Å
Volume 103.3 Å³ per formula unit, formation energy 12 kcal/mol

---

NaCeCPO7
Space group P2_1 (No. 4), 22 atoms in the conventional cell
Cell: a = 4.754 Å, b = 6.666 Å, c = 8.570 Å, β = 93.99 °
Na ×2 at 0.8687 0.8710 0.2993; neighbours 6 O at 2.32–2.58 Å
Ce ×2 at 0.3178 0.3469 0.2076; neighbours 8 O at 2.25–2.50 Å
P ×2 at 0.2923 0.8450 0.0586; neighbours 4 O at 1.52–1.55 Å
C ×2 at 0.3846 0.1346 0.4857; neighbours 3 O at 1.26–1.31 Å
O ×2 at 0.5987 0.5556 0.3798; neighbours 1 C at 1.26 Å, 1 Ce at 2.37 Å, 1 Na at 2.58 Å
O ×2 at 0.1660 0.2471 0.4444; neighbours 1 C at 1.31 Å, 1 Ce at 2.30 Å, 1 Na at 2.36 Å
O ×2 at 0.5684 0.1163 0.3852; neighbours 1 C at 1.28 Å, 1 Na at 2.32 Å, 1 Ce at 2.42 Å
O ×2 at 0.1906 0.6645 0.1494; neighbours 1 P at 1.53 Å, 1 Ce at 2.25 Å, 1 Na at 2.48 Å
O ×2 at 0.1872 0.0307 0.1400; neighbours 1 P at 1.52 Å, 1 Ce at 2.26 Å, 1 Na at 2.36 Å
O ×2 at 0.8056 0.3390 0.1175; neighbours 1 P at 1.55 Å, 2 Ce at 2.50 Å
O ×2 at 0.6155 0.8471 0.0551; neighbours 1 P at 1.54 Å, 1 Ce at 2.30 Å, 1 Na at 2.35 Å
Volume 135.5 Å³ per formula unit, formation energy -657 kcal/mol